## Relaxed crystal structures (computed, from a machine-learned potential, ±5 kJ/mol per atom)

LaCrS2O
Space group Pnma (No. 62), 20 atoms in the conventional cell
Cell: a = 8.378 Å, b = 3.692 Å, c = 11.172 Å
La ×4 at 0.5456 0.2500 0.8497; neighbours 3 O at 2.33–2.46 Å, 6 S at 3.02–3.19 Å
Cr ×4 at 0.6694 0.2500 0.5279; neighbours 1 O at 1.93 Å, 5 S at 2.39–2.50 Å
S ×4 at 0.2408 0.7500 0.8311; neighbours 2 Cr at 2.50 Å, 4 La at 3.16–3.19 Å
S ×4 at 0.5979 0.7500 0.3986; neighbours 3 Cr at 2.39–2.42 Å, 2 La at 3.02 Å
O ×4 at 0.8849 0.2500 0.4656; neighbours 1 Cr at 1.93 Å, 3 La at 2.33–2.46 Å
Volume 86.4 Å³ per formula unit, formation energy -1078 kJ/mol

Mo2WSe2S4
Space group P3m1 (No. 156), 9 atoms in the conventional cell
Cell: a = 3.189 Å, c = 27.406 Å
Mo ×1 at 0.6667 0.3333 0.1189; neighbours 6 Se at 2.50 Å
Mo ×1 at 0.0000 0.0000 0.3494; neighbours 6 S at 2.41 Å
W ×1 at 0.6667 0.3333 0.5727; neighbours 6 S at 2.41 Å
Se ×1 at 0.0000 0.0000 0.0571; neighbours 3 Mo at 2.50 Å
Se ×1 at 0.0000 0.0000 0.1808; neighbours 3 Mo at 2.50 Å
S ×1 at 0.6667 0.3333 0.4059; neighbours 3 Mo at 2.41 Å
S ×1 at 0.0000 0.0000 0.5158; neighbours 3 W at 2.41 Å
S ×1 at 0.0000 0.0000 0.6294; neighbours 3 W at 2.41 Å
S ×1 at 0.6667 0.3333 0.2928; neighbours 3 Mo at 2.41 Å
Volume 241.3 Å³ per formula unit, formation energy -726 kJ/mol

YbCuGe
Space group P-3m1 (No. 164), 6 atoms in the conventional cell
Cell: a = 4.158 Å, c = 8.223 Å
Yb ×2 at 0.0000 0.0000 0.2246; neighbours 6 Ge at 2.99–3.64 Å, 6 Cu at 3.01–3.05 Å, 8 Yb at 3.69–4.53 Å
Cu ×2 at 0.3333 0.6667 0.0047; neighbours 3 Cu at 2.40 Å, 6 Yb at 3.01–3.05 Å
Ge ×2 at 0.6667 0.3333 0.5580; neighbours 3 Ge at 2.58 Å, 6 Yb at 2.99–3.64 Å
Volume 61.6 Å³ per formula unit, formation energy -85 kJ/mol

LuFe6Sn6
Space group P6/mmm (No. 191), 13 atoms in the conventional cell
Cell: a = 5.371 Å, c = 8.851 Å
Lu ×1 at 0.0000 0.0000 0.0000; neighbours 8 Sn at 2.97–3.10 Å, 12 Fe at 3.46 Å
Fe ×6 at 0.5000 0.0000 0.7533; neighbours 6 Sn at 2.68–2.80 Å, 4 Fe at 2.69 Å, 2 Lu at 3.46 Å
Sn ×2 at 0.3333 0.6667 0.0000; neighbours 6 Fe at 2.68 Å, 3 Sn at 3.10 Å, 3 Lu at 3.10 Å
Sn ×2 at 0.3333 0.6667 0.5000; neighbours 6 Fe at 2.73 Å, 9 Sn at 3.10–3.42 Å
Sn ×2 at 0.0000 0.0000 0.6640; neighbours 6 Fe at 2.80 Å, 7 Sn at 2.90–3.42 Å, 1 Lu at 2.97 Å
Volume 221.1 Å³ per formula unit, formation energy -192 kJ/mol

Y2NiB10
Space group Pbam (No. 55), 26 atoms in the conventional cell
Cell: a = 5.535 Å, b = 11.025 Å, c = 4.128 Å
Y ×4 at 0.6866 0.8624 0.5000; neighbours 20 B at 2.82–2.97 Å, 2 Ni at 3.09 Å, 6 Y at 3.67–4.61 Å
Ni ×2 at 0.5000 0.5000 0.0000; neighbours 8 B at 2.07–2.12 Å, 4 Y at 3.09 Å
B ×4 at 0.8741 0.5407 0.0000; neighbours 4 B at 1.66–1.77 Å, 1 Ni at 2.12 Å, 4 Y at 2.87–2.90 Å
B ×4 at 0.8407 0.6984 0.0000; neighbours 5 B at 1.64–1.75 Å, 4 Y at 2.87–2.89 Å
B ×4 at 0.5293 0.6871 0.0000; neighbours 4 B at 1.64–1.76 Å, 1 Ni at 2.07 Å, 4 Y at 2.86–2.96 Å
B ×8 at 0.7008 0.6144 0.3014; neighbours 4 B at 1.64–1.77 Å, 1 Ni at 2.09 Å, 4 Y at 2.82–2.97 Å
Volume 126.0 Å³ per formula unit, formation energy -668 kJ/mol

Na6ZnSn7Si6S6O48
Space group P1 (No. 1), 222 atoms in the conventional cell
Cell: a = 8.610 Å, b = 14.929 Å, c = 22.517 Å, α = 90.46 °, β = 90.06 °, γ = 90.09 °
Na: neighbours 5 to 7 O at 2.14–2.95 Å
Zn: neighbours 6 O at 1.91–2.27 Å
Si: neighbours 4 O at 1.57–1.66 Å
Sn: neighbours 6 O at 1.91–2.32 Å
S: neighbours 4 O at 1.43–1.50 Å
O: neighbours 0 to 1 Si at 1.57–1.66 Å, 0 to 1 Sn at 1.91–2.32 Å, 0 to 1 S at 1.43–1.50 Å, 0 to 3 Na at 2.14–2.95 Å, 0 to 1 Zn at 1.91–2.27 Å
Volume 964.7 Å³ per formula unit, formation energy -15081 kJ/mol

---

## Crystal structures of LaCrO3 (±7 meV/atom)

1) R-3c, 58.1 Å³ per formula unit, energy above the lowest 3 meV/atom; a = 5.521 Å, c = 13.196 Å
   La (0.333, 0.667, 0.417): 12 O at 2.41–3.11 Å
   Cr (0.333, 0.667, 0.167): 6 O at 1.97 Å
   O (0.104, 0.770, 0.083): 2 Cr at 1.97 Å, 4 La at 2.41–3.11 Å

2) Pnma, 58.3 Å³ per formula unit, energy above the lowest 0 meV/atom; a = 5.479 Å, b = 7.747 Å, c = 5.496 Å
   La (0.028, 0.750, 0.994): 12 O at 2.41–3.20 Å
   Cr (0.000, 0.500, 0.500): 6 O at 1.97 Å
   O (0.720, 0.463, 0.280): 2 Cr at 1.97 Å, 4 La at 2.44–3.20 Å
   O (0.510, 0.250, 0.931): 2 Cr at 1.97 Å, 4 La at 2.41–3.11 Å

3) Pm-3m, 57.4 Å³ per formula unit, energy above the lowest 48 meV/atom; a = 3.858 Å
   La (0.000, 0.000, 0.000): 12 O at 2.73 Å
   Cr (0.500, 0.500, 0.500): 6 O at 1.93 Å
   O (0.000, 0.500, 0.500): 2 Cr at 1.93 Å, 4 La at 2.73 Å